Bond lengths by coordination number (calculated, machine-learned potential)

| bond | neighbours | average length, median (Å) | average length, middle 80% (Å) | crystals | example |
| --- | --- | --- | --- | --- | --- |
| Rh(IV)–O | 6 | 1.99 | 1.97–2.01 | 17 | Sr2RhO4 |


bond,neighbours,"average length, median (Å)","average length, middle 80% (Å)",crystals,example
Zn–Br,4,2.41,2.40–2.42,23,Rb2ZnBr4